Crystal structures (calculated, machine-learned potential, ±0.03 eV per atom)

### GdCO4
Space group P2_12_12_1 (No. 19), 24 atoms in the conventional cell
Cell: a = 4.836 Å, b = 7.152 Å, c = 8.484 Å
Gd ×4 at 0.5255 0.8801 0.8384
C ×4 at 0.5047 0.9533 0.1732
O ×4 at 0.4660 0.6978 0.6216
O ×4 at 0.0310 0.9446 0.7938
O ×4 at 0.2532 0.5816 0.8740
O ×4 at 0.8018 0.6099 0.9080
Volume 73.4 Å³ per formula unit, formation energy -13.44 eV per formula unit

---

### SmFeC6N6O4
Space group P-1 (No. 2), 36 atoms in the conventional cell
Cell: a = 7.395 Å, b = 7.399 Å, c = 13.426 Å, α = 89.81 °, β = 89.84 °, γ = 63.53 °
Sm ×2 at 0.3460 0.3463 0.2497
Fe ×1 at 0.0000 0.0000 0.5000
Fe ×1 at 0.0000 0.0000 0.0000
C ×2 at 0.1213 0.7670 0.4157
C ×2 at 0.2337 0.8808 0.5841
C ×2 at 0.1154 0.7632 0.0824
C ×2 at 0.2364 0.8806 0.9175
C ×2 at 0.1220 0.1250 0.4156
C ×2 at 0.1242 0.1196 0.0860
N ×2 at 0.1957 0.6280 0.3634
N ×2 at 0.3729 0.8074 0.6364
N ×2 at 0.1869 0.6214 0.1333
N ×2 at 0.3780 0.8071 0.8666
N ×2 at 0.1941 0.1991 0.3624
N ×2 at 0.1985 0.1914 0.1388
O ×2 at 0.7599 0.5115 0.2232
O ×2 at 0.5019 0.2339 0.7725
O ×2 at 0.5737 0.5733 0.2819
O ×2 at 0.6320 0.6507 0.1460
Volume 328.8 Å³ per formula unit, formation energy 3.59 eV per formula unit

---

### CsSb2F11
Space group P2_1/c (No. 14), 56 atoms in the conventional cell
Cell: a = 7.654 Å, b = 14.076 Å, c = 9.416 Å, β = 114.47 °
Cs ×4 at 0.2655 0.6296 0.7749
Sb ×4 at 0.2644 0.9513 0.7421
Sb ×4 at 0.7236 0.8051 0.8086
F ×4 at 0.1182 0.3615 0.5031
F ×4 at 0.5836 0.9483 0.1459
F ×4 at 0.9552 0.5252 0.8438
F ×4 at 0.9190 0.7431 0.7787
F ×4 at 0.5078 0.8717 0.8433
F ×4 at 0.6791 0.7964 0.4156
F ×4 at 0.8469 0.3395 0.8621
F ×4 at 0.5213 0.7380 0.1278
F ×4 at 0.3499 0.9756 0.5865
F ×4 at 0.2588 0.4151 0.7940
F ×4 at 0.2141 0.5869 0.4106
Volume 230.8 Å³ per formula unit, formation energy -36.24 eV per formula unit

---

### Na21Zn4Ta8Si15P3O72
Space group P1 (No. 1), 123 atoms in the conventional cell
Cell: a = 8.944 Å, b = 8.954 Å, c = 21.858 Å, α = 90.27 °, β = 90.16 °, γ = 119.90 °
Na: neighbours 5 to 8 O at 2.20–3.05 Å
Ta: neighbours 6 O at 1.90–2.10 Å
Zn: neighbours 4 to 6 O at 1.92–2.23 Å
Si: neighbours 4 O at 1.56–1.70 Å
P: neighbours 4 O at 1.49–1.58 Å
O: neighbours 0 to 1 Si at 1.56–1.70 Å, 0 to 1 Zn at 1.92–2.23 Å, 0 to 3 Na at 2.20–3.05 Å, 0 to 1 P at 1.49–1.58 Å, 0 to 1 Ta at 1.90–2.10 Å
Volume 1517.5 Å³ per formula unit, formation energy -341.64 eV per formula unit

* * *

Crystal structures (±0.05 eV/atom)

Zr8As5
Space group Pmc2_1 (No. 26), 52 atoms in the conventional cell
Cell: a = 3.707 Å, b = 10.075 Å, c = 28.383 Å
Zr ×2 at 0.0000 0.2675 0.4181; neighbours 5 As at 2.70–2.86 Å, 10 Zr at 2.99–3.71 Å
Zr ×2 at 0.0000 0.2361 0.5830; neighbours 5 As at 2.69–2.83 Å, 10 Zr at 2.99–3.71 Å
Zr ×2 at 0.0000 0.5824 0.3808; neighbours 5 As at 2.67–2.75 Å, 10 Zr at 3.15–3.75 Å
Zr ×2 at 0.0000 0.9140 0.6172; neighbours 5 As at 2.69–2.74 Å, 8 Zr at 3.37–3.80 Å
Zr ×2 at 0.0000 0.2625 0.2354; neighbours 5 As at 2.68–2.84 Å, 10 Zr at 3.19–3.80 Å
Zr ×2 at 0.0000 0.2367 0.7653; neighbours 5 As at 2.67–2.88 Å, 10 Zr at 3.21–3.75 Å
Zr ×2 at 0.0000 0.4191 0.1280; neighbours 5 As at 2.68–2.77 Å, 8 Zr at 3.37–3.71 Å
Zr ×2 at 0.0000 0.0772 0.8727; neighbours 5 As at 2.69–2.78 Å, 10 Zr at 3.20–3.71 Å
Zr ×2 at 0.5000 0.6719 0.1714; neighbours 5 As at 2.69–2.88 Å, 10 Zr at 3.26–3.71 Å
Zr ×2 at 0.5000 0.8312 0.8295; neighbours 5 As at 2.68–2.89 Å, 10 Zr at 3.28–3.71 Å
Zr ×2 at 0.5000 0.2538 0.5007; neighbours 4 As at 2.78–2.90 Å, 10 Zr at 2.99–3.71 Å
Zr ×2 at 0.0000 0.4715 0.0094; neighbours 4 As at 2.74–2.83 Å, 10 Zr at 3.34–3.71 Å
Zr ×2 at 0.0000 0.0154 0.9915; neighbours 4 As at 2.74–2.78 Å, 10 Zr at 3.21–3.71 Å
Zr ×2 at 0.5000 0.5095 0.2846; neighbours 5 As at 2.70–2.79 Å, 10 Zr at 3.21–3.71 Å
Zr ×2 at 0.5000 0.9890 0.7159; neighbours 5 As at 2.69–2.76 Å, 10 Zr at 3.19–3.71 Å
Zr ×2 at 0.5000 0.7612 0.4442; neighbours 3 As at 2.90–3.09 Å, 10 Zr at 3.15–3.71 Å
As ×2 at 0.5000 0.4731 0.4411; neighbours 8 Zr at 2.74–2.90 Å
As ×2 at 0.5000 0.0334 0.5606; neighbours 7 Zr at 2.73–2.83 Å
As ×2 at 0.5000 0.5626 0.0777; neighbours 8 Zr at 2.75–2.88 Å
As ×2 at 0.5000 0.9373 0.9241; neighbours 9 Zr at 2.75–3.09 Å
As ×2 at 0.0000 0.5218 0.2150; neighbours 7 Zr at 2.68–2.82 Å
As ×2 at 0.0000 0.9777 0.7846; neighbours 7 Zr at 2.67–2.79 Å
As ×2 at 0.0000 0.3608 0.3290; neighbours 7 Zr at 2.67–2.84 Å
As ×2 at 0.0000 0.1344 0.6705; neighbours 7 Zr at 2.69–2.88 Å
As ×2 at 0.5000 0.2396 0.1626; neighbours 7 Zr at 2.74–2.79 Å
As ×2 at 0.5000 0.2599 0.8391; neighbours 8 Zr at 2.71–2.99 Å
Volume 265.0 Å³ per formula unit, formation energy -1.086 eV/atom

Er3Ir4Ge13
Space group Pm-3n (No. 223), 40 atoms in the conventional cell
Cell: a = 8.895 Å
Er ×6 at 0.0000 0.5000 0.7500; neighbours 12 Ge at 3.08–3.20 Å, 4 Ir at 3.14 Å, 2 Er at 4.45 Å
Ge ×2 at 0.5000 0.5000 0.5000
Ge ×24 at 0.8086 0.3553 0.5000; neighbours 2 Ir at 2.47 Å, 1 Ge at 2.57 Å, 3 Er at 3.08–3.20 Å
Ir ×8 at 0.7500 0.2500 0.7500; neighbours 6 Ge at 2.47 Å, 3 Er at 3.14 Å
Volume 351.8 Å³ per formula unit, formation energy -0.543 eV/atom

SrNd2O4
Space group Pnma (No. 62), 28 atoms in the conventional cell
Cell: a = 10.063 Å, b = 3.556 Å, c = 12.140 Å
Sr ×4 at 0.7560 0.2500 0.3527; neighbours 8 O at 2.65–3.02 Å
Nd ×4 at 0.5669 0.2500 0.6166; neighbours 6 O at 2.26–2.47 Å
Nd ×4 at 0.5952 0.2500 0.1083; neighbours 7 O at 2.33–3.02 Å
O ×4 at 0.4948 0.7500 0.7148; neighbours 3 Nd at 2.26–2.33 Å, 2 Sr at 2.65–3.02 Å
O ×4 at 0.5651 0.2500 0.9175; neighbours 3 Nd at 2.34–2.42 Å, 2 Sr at 2.65 Å
O ×4 at 0.6412 0.7500 0.4889; neighbours 4 Nd at 2.45–3.02 Å, 2 Sr at 2.69 Å
O ×4 at 0.7229 0.7500 0.1894; neighbours 3 Nd at 2.29–2.40 Å, 2 Sr at 2.68 Å
Volume 108.6 Å³ per formula unit, formation energy -3.536 eV/atom

Sr8La3Ru3O21
Space group P1 (No. 1), 35 atoms in the conventional cell
Cell: a = 5.697 Å, b = 6.913 Å, c = 14.426 Å, α = 81.06 °, β = 89.66 °, γ = 66.09 °
Sr ×1 at 0.2223 0.5290 0.9463; neighbours 8 O at 2.48–2.80 Å
Sr ×1 at 0.5331 0.9574 0.8783; neighbours 10 O at 2.29–3.12 Å
Sr ×1 at 0.8321 0.3313 0.8038; neighbours 10 O at 2.32–3.32 Å
Sr ×1 at 0.8888 0.1948 0.2789; neighbours 7 O at 2.41–3.26 Å
Sr ×1 at 0.1590 0.6823 0.4548; neighbours 10 O at 2.45–3.38 Å
Sr ×1 at 0.1802 0.6506 0.2097; neighbours 10 O at 2.38–3.17 Å
Sr ×1 at 0.4257 0.0954 0.4296; neighbours 7 O at 2.38–2.89 Å
Sr ×1 at 0.7531 0.4602 0.0600; neighbours 8 O at 2.43–2.77 Å
La ×1 at 0.8075 0.3617 0.5480; neighbours 10 O at 2.34–3.32 Å
La ×1 at 0.0788 0.8261 0.6880; neighbours 7 O at 2.37–2.83 Å
La ×1 at 0.4972 0.0049 0.1309; neighbours 10 O at 2.19–3.17 Å
Ru ×1 at 0.0122 0.9935 0.9999; neighbours 6 O at 1.87–2.00 Å
Ru ×1 at 0.3265 0.3234 0.6765; neighbours 6 O at 1.85–2.00 Å
Ru ×1 at 0.6760 0.6575 0.3369; neighbours 6 O at 1.93–1.99 Å
O ×1 at 0.3455 0.4265 0.7874; neighbours 1 Ru at 1.87 Å, 4 Sr at 2.52–3.25 Å, 1 La at 2.72 Å
O ×1 at 0.1404 0.2002 0.9606; neighbours 1 Ru at 1.87 Å, 4 Sr at 2.48–2.77 Å, 1 La at 2.97 Å
O ×1 at 0.6631 0.1893 0.9726; neighbours 1 Ru at 1.90 Å, 4 Sr at 2.57–2.80 Å, 1 La at 2.79 Å
O ×1 at 0.7697 0.5940 0.8949; neighbours 4 Sr at 2.29–2.53 Å
O ×1 at 0.6994 0.7153 0.4623; neighbours 1 Ru at 1.93 Å, 1 La at 2.39 Å, 3 Sr at 2.42–3.18 Å
O ×1 at 0.4137 0.5661 0.6186; neighbours 1 Ru at 2.00 Å, 2 La at 2.37–2.43 Å, 2 Sr at 2.61–3.32 Å
O ×1 at 0.9634 0.5273 0.6644; neighbours 1 Ru at 1.96 Å, 2 La at 2.48–2.52 Å, 2 Sr at 2.53–3.38 Å
O ×1 at 0.6942 0.1395 0.6891; neighbours 1 Ru at 1.95 Å, 2 La at 2.38–2.60 Å, 2 Sr at 2.58–3.12 Å
O ×1 at 0.2487 0.0923 0.7234; neighbours 1 Ru at 1.86 Å, 2 La at 2.52–3.32 Å, 2 Sr at 2.58–2.66 Å
O ×1 at 0.0235 0.9198 0.8733; neighbours 1 Ru at 1.96 Å, 4 Sr at 2.52–3.02 Å, 1 La at 2.83 Å
O ×1 at 0.0304 0.0037 0.5285; neighbours 2 La at 2.34–2.39 Å, 2 Sr at 2.45–2.89 Å
O ×1 at 0.0186 0.0662 0.1286; neighbours 1 Ru at 2.00 Å, 3 Sr at 2.47–2.70 Å, 2 La at 2.58–3.17 Å
O ×1 at 0.7675 0.8968 0.2903; neighbours 1 Ru at 1.95 Å, 4 Sr at 2.41–3.02 Å, 1 La at 2.61 Å
O ×1 at 0.3146 0.8752 0.3187; neighbours 1 Ru at 1.99 Å, 4 Sr at 2.52–2.68 Å, 1 La at 3.03 Å
O ×1 at 0.0330 0.4431 0.3548; neighbours 1 Ru at 1.96 Å, 4 Sr at 2.56–2.68 Å, 1 La at 3.13 Å
O ×1 at 0.5718 0.4217 0.3886; neighbours 1 Ru at 1.99 Å, 1 La at 2.56 Å, 4 Sr at 2.58–3.17 Å
O ×1 at 0.2866 0.3061 0.5510; neighbours 1 Ru at 1.85 Å, 2 Sr at 2.38–2.56 Å, 2 La at 2.60–3.14 Å
O ×1 at 0.3847 0.3470 0.1344; neighbours 1 La at 2.19 Å, 4 Sr at 2.38–3.26 Å
O ×1 at 0.3597 0.7866 0.0288; neighbours 1 Ru at 1.92 Å, 4 Sr at 2.43–2.95 Å, 1 La at 2.59 Å
O ×1 at 0.8985 0.7764 0.0531; neighbours 1 Ru at 1.92 Å, 1 La at 2.56 Å, 4 Sr at 2.60–3.04 Å
O ×1 at 0.6653 0.5992 0.2111; neighbours 1 Ru at 1.93 Å, 4 Sr at 2.49–3.09 Å, 1 La at 2.64 Å
Volume 512.0 Å³ per formula unit, formation energy -2.565 eV/atom